# Relaxed crystal structures (calculated, machine-learned potential, ±3 kJ/mol per atom)

### NaInTe2
Space group I4/mcm (No. 140), 16 atoms in the conventional cell
Cell: a = 8.211 Å, c = 7.155 Å
Na ×4; neighbours 8 Te at 3.49 Å, 2 Na at 3.58 Å
In ×4; neighbours 4 Te at 2.80 Å
Te ×8; neighbours 2 In at 2.80 Å, 4 Na at 3.49 Å
Volume 120.6 Å³ per formula unit, formation energy −278 kJ/mol

### Li5Cu3Ni2O10
Space group P-1 (No. 2), 20 atoms in the conventional cell
Cell: a = 4.948 Å, b = 5.169 Å, c = 7.400 Å, α = 105.42 °, β = 102.68 °, γ = 103.44 °
Li ×2; neighbours 6 O at 2.01–2.34 Å
Li ×2; neighbours 6 O at 2.00–2.20 Å
Li ×1; neighbours 6 O at 1.97–2.16 Å
Cu ×1; neighbours 4 O at 1.83–1.87 Å
Cu ×2; neighbours 6 O at 1.91–2.39 Å
Ni ×2; neighbours 6 O at 1.85–1.90 Å
O ×2; neighbours 1 Ni at 1.90 Å, 2 Cu at 1.95–1.99 Å, 2 Li at 2.00–2.14 Å
O ×2; neighbours 3 Cu at 1.87–2.39 Å, 1 Ni at 1.88 Å, 2 Li at 2.13–2.20 Å
O ×2; neighbours 2 Ni at 1.85–1.89 Å, 4 Li at 1.97–2.34 Å
O ×2; neighbours 2 Cu at 1.83–2.31 Å, 1 Ni at 1.90 Å, 3 Li at 2.02–2.16 Å
O ×2; neighbours 1 Ni at 1.86 Å, 1 Cu at 1.91 Å, 4 Li at 2.05–2.11 Å
Volume 169.3 Å³ per formula unit, formation energy −2649 kJ/mol

### MgNi2Cr2O8
Space group Amm2 (No. 38), 26 atoms in the conventional cell
Cell: a = 6.163 Å, b = 5.529 Å, c = 8.496 Å
Mg ×2; neighbours 4 O at 1.93–2.00 Å
Cr ×2; neighbours 4 O at 1.69–1.72 Å
Cr ×2; neighbours 4 O at 1.62–1.83 Å
Ni ×4; neighbours 6 O at 2.00–2.11 Å
O ×4; neighbours 1 Cr at 1.83 Å, 1 Mg at 2.00 Å, 2 Ni at 2.11 Å
O ×4; neighbours 1 Cr at 1.69 Å, 2 Ni at 2.06 Å
O ×4; neighbours 1 Cr at 1.62 Å, 1 Ni at 2.04 Å
O ×4; neighbours 1 Cr at 1.72 Å, 1 Mg at 1.93 Å, 1 Ni at 2.00 Å
Volume 144.8 Å³ per formula unit, formation energy −2188 kJ/mol

### SrV2O6
Space group Pnma (No. 62), 36 atoms in the conventional cell
Cell: a = 9.624 Å, b = 3.665 Å, c = 12.544 Å
Sr ×4; neighbours 9 O at 2.54–2.83 Å
V ×4; neighbours 6 O at 1.61–2.61 Å
V ×4; neighbours 5 O at 1.65–2.05 Å
O ×4; neighbours 1 V at 1.70 Å, 3 Sr at 2.56–2.57 Å
O ×4; neighbours 1 V at 1.61 Å, 1 Sr at 2.54 Å
O ×4; neighbours 3 V at 1.92–2.02 Å
O ×4; neighbours 2 V at 1.67–2.61 Å, 2 Sr at 2.61 Å
O ×4; neighbours 1 V at 1.65 Å, 2 Sr at 2.62 Å
O ×4; neighbours 3 V at 1.92–2.05 Å, 1 Sr at 2.83 Å
Volume 110.6 Å³ per formula unit, formation energy −2374 kJ/mol